Crystal structures (computed, machine-learned potential, ±0.05 eV per atom)

### CrH12C8N2S2O2
Space group P-1 (No. 2), 27 atoms in the conventional cell
Cell: a = 5.718 Å, b = 7.658 Å, c = 7.777 Å, α = 107.82 °, β = 99.52 °, γ = 99.07 °
Cr ×1 at 0.5000 0.5000 0.5000; neighbours 2 N at 2.04 Å, 2 O at 2.07 Å, 2 S at 2.86 Å
H ×2 at 0.9485 0.4191 0.7415; neighbours 1 C at 1.08 Å
H ×2 at 0.9677 0.3084 0.9158; neighbours 1 C at 1.09 Å
H ×2 at 0.8873 0.1707 0.6802; neighbours 1 C at 1.09 Å
H ×2 at 0.3016 0.1389 0.8393; neighbours 1 C at 1.09 Å
H ×2 at 0.5784 0.0599 0.8786; neighbours 1 C at 1.09 Å
H ×2 at 0.5467 0.2725 0.0317; neighbours 1 C at 1.09 Å
C ×2 at 0.8706 0.3019 0.7801; neighbours 3 H at 1.08 Å, 1 C at 1.49 Å
C ×2 at 0.6070 0.2889 0.7770; neighbours 1 O at 1.23 Å, 2 C at 1.49 Å
C ×2 at 0.4984 0.1813 0.8860; neighbours 3 H at 1.09 Å, 1 C at 1.49 Å
C ×2 at 0.8887 0.2837 0.3297; neighbours 1 N at 1.17 Å, 1 S at 1.63 Å
S ×2 at 0.1115 0.2012 0.2527; neighbours 1 C at 1.63 Å, 1 Cr at 2.86 Å
N ×2 at 0.7286 0.3456 0.3833; neighbours 1 C at 1.17 Å, 1 Cr at 2.04 Å
O ×2 at 0.4778 0.3619 0.6897; neighbours 1 C at 1.23 Å, 1 Cr at 2.07 Å
Volume 311.7 Å³ per formula unit, formation energy -7.12 eV per formula unit

### Ta4V
Space group C2/m (No. 12), 20 atoms in the conventional cell
Cell: a = 9.000 Å, b = 8.476 Å, c = 5.266 Å, β = 117.79 °
Ta ×4 at 0.0095 0.0000 0.2631; neighbours 2 V at 2.57 Å, 12 Ta at 2.58–3.48 Å
Ta ×4 at 0.1694 0.5000 0.2290; neighbours 2 V at 2.50 Å, 11 Ta at 2.87–3.66 Å
Ta ×8 at 0.6741 0.8145 0.6934; neighbours 3 V at 2.68–3.27 Å, 13 Ta at 2.83–4.23 Å
V ×4 at 0.0000 0.2587 0.0000; neighbours 10 Ta at 2.50–3.27 Å
Volume 88.8 Å³ per formula unit, formation energy 1.64 eV per formula unit

### ScFeB4
Space group Pbam (No. 55), 24 atoms in the conventional cell
Cell: a = 5.755 Å, b = 11.106 Å, c = 3.231 Å
Sc ×4 at 0.6291 0.8504 0.0000; neighbours 14 B at 2.47–2.62 Å, 4 Fe at 2.90–2.99 Å, 5 Sc at 3.23–3.64 Å
Fe ×4 at 0.6351 0.5892 0.0000; neighbours 10 B at 2.13–2.22 Å, 3 Fe at 2.52–3.23 Å, 4 Sc at 2.90–2.99 Å
B ×4 at 0.7891 0.6854 0.5000; neighbours 3 B at 1.73–1.80 Å, 2 Fe at 2.13 Å, 4 Sc at 2.57–2.61 Å
B ×4 at 0.8650 0.5307 0.5000; neighbours 3 B at 1.69–1.77 Å, 2 Fe at 2.19 Å, 4 Sc at 2.57 Å
B ×4 at 0.8865 0.9521 0.5000; neighbours 3 B at 1.68–1.70 Å, 4 Fe at 2.21–2.22 Å, 2 Sc at 2.47 Å
B ×4 at 0.9775 0.8062 0.5000; neighbours 3 B at 1.70–1.80 Å, 2 Fe at 2.19 Å, 4 Sc at 2.53–2.62 Å
Volume 51.6 Å³ per formula unit, formation energy -3.96 eV per formula unit

### Yb3Ce
Space group Fm-3m (No. 225), 16 atoms in the conventional cell
Cell: a = 8.358 Å
Yb ×8 at 0.7500 0.2500 0.2500; neighbours 4 Ce at 3.62 Å, 10 Yb at 3.62–4.18 Å
Yb ×4 at 0.0000 0.0000 0.0000; neighbours 8 Yb at 3.62 Å, 6 Ce at 4.18 Å
Ce ×4 at 0.0000 0.5000 0.0000; neighbours 14 Yb at 3.62–4.18 Å
Volume 145.9 Å³ per formula unit, formation energy 0.22 eV per formula unit

### NiU2O6
Space group P321 (No. 150), 27 atoms in the conventional cell
Cell: a = 9.000 Å, c = 5.012 Å
U ×3 at 0.6420 0.0000 0.0000; neighbours 6 O at 2.13–2.20 Å
U ×3 at 0.3073 0.0000 0.5000; neighbours 6 O at 2.12–2.18 Å
Ni ×1 at 0.0000 0.0000 0.0000; neighbours 6 O at 2.06 Å
Ni ×2 at 0.3333 0.6667 0.5036; neighbours 6 O at 2.07 Å
O ×6 at 0.0954 0.8752 0.7746; neighbours 1 Ni at 2.06 Å, 2 U at 2.15 Å
O ×6 at 0.4574 0.5713 0.7346; neighbours 1 Ni at 2.07 Å, 2 U at 2.13–2.18 Å
O ×6 at 0.2208 0.7736 0.2720; neighbours 1 Ni at 2.07 Å, 2 U at 2.12–2.20 Å
Volume 117.2 Å³ per formula unit, formation energy -27.08 eV per formula unit

### Li2FeF4
Space group Cm (No. 8), 28 atoms in the conventional cell
Cell: a = 9.970 Å, b = 6.340 Å, c = 5.037 Å, β = 93.80 °
Li ×2 at 0.5367 0.5000 0.9278; neighbours 5 F at 1.84–2.04 Å
Li ×2 at 0.4521 0.5000 0.4211; neighbours 5 F at 1.85–2.06 Å
Li ×2 at 0.7217 0.5000 0.2222; neighbours 4 F at 1.78–1.88 Å
Li ×2 at 0.2832 0.5000 0.8409; neighbours 4 F at 1.82–1.88 Å
Fe ×2 at 0.9012 0.5000 0.7416; neighbours 5 F at 1.96–2.10 Å
Fe ×2 at 0.1015 0.5000 0.2924; neighbours 5 F at 1.96–2.08 Å
F ×2 at 0.7141 0.5000 0.8506; neighbours 2 Li at 1.84–1.87 Å, 1 Fe at 1.98 Å
F ×4 at 0.9144 0.8084 0.7382; neighbours 3 Li at 1.88–2.06 Å, 1 Fe at 1.96 Å
F ×2 at 0.8950 0.5000 0.3299; neighbours 1 Li at 1.78 Å, 2 Fe at 2.07 Å
F ×4 at 0.0810 0.8050 0.2446; neighbours 3 Li at 1.88–2.04 Å, 1 Fe at 1.96 Å
F ×2 at 0.1100 0.5000 0.7049; neighbours 1 Li at 1.82 Å, 2 Fe at 2.07–2.10 Å
F ×2 at 0.2953 0.5000 0.2044; neighbours 2 Li at 1.83–1.85 Å, 1 Fe at 2.01 Å
Volume 79.4 Å³ per formula unit, formation energy -19.47 eV per formula unit

### MgCe3
Space group Pm-3m (No. 221), 4 atoms in the conventional cell
Cell: a = 4.986 Å
Ce ×3 at 0.5000 0.5000 0.0000; neighbours 14 Ce at 3.53–4.99 Å, 4 Mg at 3.53 Å
Mg ×1 at 0.0000 0.0000 0.0000; neighbours 12 Ce at 3.53 Å
Volume 124.0 Å³ per formula unit, formation energy 0.06 eV per formula unit

### RbCeSe2O13
Space group P2_1/c (No. 14), 68 atoms in the conventional cell
Cell: a = 6.993 Å, b = 9.735 Å, c = 17.882 Å, β = 104.12 °
Rb ×4 at 0.5332 0.4356 0.4024; neighbours 8 O at 2.85–3.65 Å
Ce ×4 at 0.8661 0.4878 0.8413; neighbours 8 O at 2.16–2.90 Å
Se ×4 at 0.0555 0.6441 0.7269; neighbours 4 O at 1.59–1.66 Å
Se ×4 at 0.9241 0.7608 0.9947; neighbours 4 O at 1.59–1.69 Å
O ×4 at 0.1215 0.9210 0.1553; neighbours 1 Se at 1.59 Å, 1 Rb at 2.85 Å
O ×4 at 0.1137 0.6914 0.2379; neighbours 1 Se at 1.65 Å, 1 Ce at 2.27 Å
O ×4 at 0.1487 0.9327 0.3109; neighbours 1 Se at 1.66 Å, 1 Ce at 2.31 Å
O ×4 at 0.8185 0.8756 0.2245; neighbours 1 Se at 1.66 Å, 1 Ce at 2.43 Å, 1 Rb at 2.97 Å
O ×4 at 0.7375 0.6510 0.5037; neighbours 1 Se at 1.60 Å, 2 Rb at 2.91–2.94 Å
O ×4 at 0.1186 0.8390 0.9869; neighbours 1 Se at 1.59 Å, 1 Rb at 2.89 Å
O ×4 at 0.9803 0.6453 0.0669; neighbours 1 Se at 1.68 Å, 1 Ce at 2.16 Å
O ×4 at 0.8474 0.8431 0.4175; neighbours 1 Se at 1.69 Å, 1 Ce at 2.16 Å
O ×4 at 0.4073 0.6466 0.1351; neighbours 1 O at 1.34 Å, 1 Ce at 2.44 Å, 1 Rb at 2.95 Å
O ×4 at 0.3095 0.9294 0.4698; neighbours 1 O at 1.20 Å
O ×4 at 0.4299 0.8532 0.4543; neighbours 1 O at 1.20 Å
O ×4 at 0.4613 0.1084 0.3002; neighbours 2 O at 1.34 Å, 1 Ce at 2.90 Å, 1 Rb at 3.65 Å
O ×4 at 0.5362 0.0046 0.2660; neighbours 1 O at 1.35 Å, 1 Ce at 2.37 Å, 1 Rb at 3.01 Å
Volume 295.1 Å³ per formula unit, formation energy -19.51 eV per formula unit